## Relaxed crystal structures (computed, from a machine-learned potential, ±1.2 kcal/mol per atom)

K2AgTaF6
Space group P1 (No. 1), 10 atoms in the conventional cell
Cell: a = 6.465 Å, b = 6.465 Å, c = 7.577 Å, α = 64.98 °, β = 89.95 °, γ = 60.07 °
K ×1 at 0.1990 0.6014 0.5983; neighbours 6 F at 2.61–2.73 Å
K ×1 at 0.8014 0.3980 0.4012; neighbours 6 F at 2.61–2.74 Å
Ta ×1 at 0.5005 0.9995 0.5002; neighbours 6 F at 1.98 Å
Ag ×1 at 0.9973 0.0037 0.9998
F ×1 at 0.7422 0.8485 0.3571; neighbours 1 Ta at 1.98 Å, 2 K at 2.61–2.73 Å
F ×1 at 0.4098 0.3827 0.3566; neighbours 1 Ta at 1.98 Å, 2 K at 2.61–2.73 Å
F ×1 at 0.2589 0.1499 0.6436; neighbours 1 Ta at 1.98 Å, 2 K at 2.61–2.73 Å
F ×1 at 0.7926 0.9490 0.6433; neighbours 1 Ta at 1.98 Å, 2 K at 2.61–2.73 Å
F ×1 at 0.2081 0.0509 0.3565; neighbours 1 Ta at 1.98 Å, 2 K at 2.61–2.73 Å
F ×1 at 0.5903 0.6166 0.6435; neighbours 1 Ta at 1.98 Å, 2 K at 2.61–2.74 Å
Volume 239.6 Å³ per formula unit, formation energy −578 kcal/mol

Ba2H7B11O22
Space group P-1 (No. 2), 84 atoms in the conventional cell
Cell: a = 6.749 Å, b = 6.820 Å, c = 21.087 Å, α = 86.32 °, β = 85.83 °, γ = 60.42 °
Ba ×2 at 0.6665 0.6457 0.0574; neighbours 11 O at 2.61–3.02 Å
Ba ×2 at 0.1848 0.1566 0.4475; neighbours 10 O at 2.63–3.00 Å
B ×2 at 0.5796 0.6603 0.2158; neighbours 3 O at 1.36 Å
B ×2 at 0.3112 0.3142 0.0913; neighbours 4 O at 1.45–1.50 Å
B ×2 at 0.1745 0.4907 0.1939; neighbours 3 O at 1.36 Å
B ×2 at 0.0725 0.7358 0.0961; neighbours 4 O at 1.45–1.49 Å
B ×2 at 0.1481 0.0545 0.0715; neighbours 3 O at 1.36–1.38 Å
B ×2 at 0.7571 0.1292 0.0766; neighbours 3 O at 1.35–1.40 Å
B ×2 at 0.2959 0.5701 0.4268; neighbours 3 O at 1.36–1.38 Å
B ×2 at 0.6115 0.6472 0.4191; neighbours 3 O at 1.35–1.41 Å
B ×2 at 0.6845 0.2568 0.4035; neighbours 4 O at 1.45–1.50 Å
B ×2 at 0.8070 0.0478 0.3041; neighbours 3 O at 1.37 Å
B ×2 at 0.8718 0.8360 0.4045; neighbours 4 O at 1.45–1.51 Å
H ×2 at 0.3160 0.9456 0.3072; neighbours 1 O at 0.97 Å
H ×2 at 0.2003 0.2104 0.2947; neighbours 1 O at 0.98 Å
H ×2 at 0.7483 0.3219 0.2053; neighbours 1 O at 0.98 Å
H ×2 at 0.5718 0.5150 0.2981; neighbours 1 O at 0.98 Å
H ×2 at 0.4354 0.0017 0.1907; neighbours 1 O at 0.97 Å
H ×2 at 0.0697 0.6014 0.2828; neighbours 1 O at 0.97 Å
H ×2 at 0.9160 0.9258 0.2157; neighbours 1 O at 0.98 Å
O ×2 at 0.2083 0.0913 0.3243; neighbours 2 H at 0.97 Å, 1 Ba at 2.64 Å
O ×2 at 0.7035 0.4670 0.1830; neighbours 1 H at 0.98 Å, 1 B at 1.36 Å, 1 Ba at 2.82 Å
O ×2 at 0.5187 0.6667 0.2791; neighbours 1 H at 0.98 Å, 1 B at 1.36 Å
O ×2 at 0.5222 0.8467 0.1777; neighbours 1 H at 0.97 Å, 1 B at 1.36 Å, 1 Ba at 2.83 Å
O ×2 at 0.1342 0.5283 0.0656; neighbours 2 B at 1.45 Å, 2 Ba at 2.86 Å
O ×2 at 0.3054 0.1247 0.0623; neighbours 2 B at 1.36–1.48 Å, 2 Ba at 2.93–2.96 Å
O ×2 at 0.2889 0.2987 0.1603; neighbours 2 B at 1.36–1.45 Å
O ×2 at 0.1567 0.4644 0.2589; neighbours 1 H at 0.97 Å, 1 B at 1.37 Å
O ×2 at 0.0815 0.7012 0.1659; neighbours 2 B at 1.36–1.48 Å
O ×2 at 0.2213 0.8297 0.0735; neighbours 2 B at 1.36–1.47 Å, 1 Ba at 2.63 Å
O ×2 at 0.9170 0.2041 0.0748; neighbours 2 B at 1.38–1.40 Å, 1 Ba at 2.64 Å
O ×2 at 0.5377 0.2946 0.0699; neighbours 2 B at 1.36–1.50 Å, 2 Ba at 2.91–3.02 Å
O ×2 at 0.8343 0.9050 0.0811; neighbours 2 B at 1.35–1.49 Å, 1 Ba at 2.61 Å
O ×2 at 0.3764 0.7216 0.4204; neighbours 2 B at 1.38–1.41 Å, 1 Ba at 2.67 Å
O ×2 at 0.6651 0.8126 0.4250; neighbours 2 B at 1.36–1.51 Å, 2 Ba at 2.94–3.00 Å
O ×2 at 0.7596 0.4233 0.4165; neighbours 2 B at 1.35–1.50 Å, 1 Ba at 2.63 Å
O ×2 at 0.6825 0.2455 0.3350; neighbours 2 B at 1.37–1.45 Å
O ×2 at 0.8242 0.0647 0.2391; neighbours 1 H at 0.98 Å, 1 B at 1.37 Å
O ×2 at 0.9021 0.8424 0.3358; neighbours 2 B at 1.37–1.45 Å
O ×2 at 0.0693 0.6360 0.4328; neighbours 2 B at 1.36–1.49 Å, 2 Ba at 2.96 Å
O ×2 at 0.8380 0.0411 0.4328; neighbours 2 B at 1.45–1.46 Å, 2 Ba at 2.81–2.86 Å
O ×2 at 0.4476 0.3456 0.4306; neighbours 2 B at 1.36–1.48 Å, 1 Ba at 2.65 Å
Volume 420.7 Å³ per formula unit, formation energy −2386 kcal/mol

## Crystal structures of LiAg2TaNbO6 (±7 meV/atom)

A) P4/mmm, 128.7 Å³ per formula unit, relative energy 2 meV/atom; a = 4.002 Å, c = 8.035 Å
   Li (0.500, 0.500, 0.000): 4 O at 2.00 Å
   Ta (0.000, 0.000, 0.500): 6 O at 1.98–2.00 Å
   Nb (0.000, 0.000, 0.000): 6 O at 2.00–2.03 Å
   Ag (0.500, 0.500, 0.699): 4 O at 2.56 Å
   O (0.000, 0.500, 0.000): 2 Li at 2.00 Å, 2 Nb at 2.00 Å
   O (0.000, 0.500, 0.500): 2 Ta at 2.00 Å, 4 Ag at 2.56 Å
   O (0.000, 0.000, 0.747): 1 Ta at 1.98 Å, 1 Nb at 2.03 Å
B) P4/mmm, 128.8 Å³ per formula unit, relative energy 6 meV/atom; a = 4.008 Å, c = 8.018 Å
   Li (0.500, 0.500, 0.500): 4 O at 2.00 Å
   Ta (0.000, 0.000, 0.500): 6 O at 1.98–2.00 Å
   Nb (0.000, 0.000, 0.000): 6 O at 2.00–2.03 Å
   Ag (0.500, 0.500, 0.806): 4 O at 2.54 Å
   O (0.000, 0.500, 0.000): 2 Nb at 2.00 Å, 4 Ag at 2.54 Å
   O (0.000, 0.500, 0.500): 2 Li at 2.00 Å, 2 Ta at 2.00 Å
   O (0.000, 0.000, 0.747): 1 Ta at 1.98 Å, 1 Nb at 2.03 Å
C) Amm2, 128.7 Å³ per formula unit, relative energy 0 meV/atom; a = 7.999 Å, b = 5.667 Å, c = 5.676 Å
   Li (0.500, 0.000, 0.933): 4 O at 1.98–2.04 Å
   Ta (0.000, 0.000, 0.503): 6 O at 1.97–2.04 Å
   Nb (0.500, 0.000, 0.445): 6 O at 2.00–2.03 Å
   Ag (0.800, 0.000, 0.018): 5 O at 2.55–2.58 Å
   O (0.500, 0.746, 0.694): 2 Li at 1.98–2.04 Å, 2 Nb at 2.00–2.02 Å
   O (0.000, 0.759, 0.754): 2 Ta at 1.97–2.04 Å, 4 Ag at 2.55–2.58 Å
   O (0.754, 0.000, 0.468): 1 Ta at 1.98 Å, 1 Nb at 2.03 Å, 1 Ag at 2.58 Å

## Crystal structures of AlTa4N3

1) P6_3/mmc, 97.7 Å³ per formula unit, energy above the lowest 134 meV/atom; a = 3.031 Å, c = 24.562 Å
   Ta (0.667, 0.333, 0.949): 6 N at 2.15–2.20 Å
   Ta (0.000, 0.000, 0.840): 3 N at 2.20 Å
   Al (0.667, 0.333, 0.750): no near neighbours
   N (0.000, 0.000, 0.000): 6 Ta at 2.15 Å
   N (0.333, 0.667, 0.895): 6 Ta at 2.20 Å

2) P6_3/mmc, 96.6 Å³ per formula unit, energy above the lowest 0 meV/atom; a = 2.945 Å, c = 25.717 Å
   Ta (0.667, 0.333, 0.945): 6 N at 2.18–2.20 Å
   Ta (0.667, 0.333, 0.337): 3 N at 2.22 Å
   Al (0.667, 0.333, 0.750): 6 Al at 2.95 Å
   N (0.000, 0.000, 0.000): 6 Ta at 2.20 Å
   N (0.000, 0.000, 0.892): 6 Ta at 2.18–2.22 Å

## Crystal structures of Ta4AlC3

a) P6_3/mmc, 101.1 Å³ per formula unit, relative energy 87 meV/atom
   Ta: 3 C at 2.15 Å, 3 Al at 2.84 Å, 9 Ta at 3.09–3.12 Å
   Ta: 6 C at 2.23 Å, 12 Ta at 3.09–3.22 Å
   Al: 6 Ta at 2.84 Å
   C: 6 Ta at 2.15–2.24 Å
   C: 6 Ta at 2.23 Å

b) P6_3/mmc, 101.4 Å³ per formula unit, relative energy 0 meV/atom
   Ta: 3 C at 2.17 Å, 3 Al at 2.86 Å, 9 Ta at 3.06–3.12 Å
   Ta: 6 C at 2.20–2.24 Å, 12 Ta at 3.06–3.22 Å
   Al: 6 Ta at 2.86 Å
   C: 6 Ta at 2.17–2.20 Å
   C: 6 Ta at 2.24 Å

## Crystal structures of Ta2Al (±0.5 kcal/mol)

a) P4_2/mnm, 52.1 Å³ per formula unit, relative energy 12.4 kcal/mol
   Ta: 9 Ta at 2.67–3.27 Å, 5 Al at 2.93–3.11 Å
   Ta: 5 Al at 2.67–2.87 Å, 7 Ta at 2.80–3.16 Å
   Ta: 4 Al at 2.69–3.01 Å, 11 Ta at 2.73–3.27 Å
   Al: 9 Ta at 2.69–3.11 Å, 1 Al at 2.77 Å
   Al: 12 Ta at 2.67–3.01 Å

b) P4_2/mnm, 50.6 Å³ per formula unit, relative energy 0.0 kcal/mol
   Ta: 9 Ta at 2.74–3.30 Å, 6 Al at 2.95–3.06 Å
   Ta: 10 Ta at 2.65–3.20 Å, 4 Al at 2.76–2.82 Å
   Ta: 9 Ta at 2.58–3.30 Å, 5 Al at 2.86–2.89 Å
   Al: 4 Al at 2.68 Å, 8 Ta at 2.86–2.95 Å
   Al: 2 Al at 2.68–2.75 Å, 10 Ta at 2.76–3.06 Å

## Crystal structures of Na3AlTaSi2PO12 (±7 meV/atom)

1) Cc, 237.7 Å³ per formula unit, relative energy 4 meV/atom; a = 15.096 Å, b = 8.784 Å, c = 8.854 Å, β = 125.9 °
   Na: 6 to 8 O at 2.29–2.94 Å
   Ta: 6 O at 1.91–2.08 Å
   Al: 6 O at 1.80–2.08 Å
   Si: 4 O at 1.58–1.66 Å
   P: 4 O at 1.50–1.57 Å
   O: 0 to 1 P at 1.50–1.57 Å, 0 to 1 Al at 1.80–2.08 Å, 1 to 3 Na at 2.29–2.94 Å, 0 to 1 Si at 1.58–1.66 Å, 0 to 1 Ta at 1.91–2.08 Å
2) Cc, 239.5 Å³ per formula unit, relative energy 0 meV/atom; a = 15.172 Å, b = 26.173 Å, c = 8.883 Å, β = 125.4 °
   Na: 5 to 8 O at 2.27–3.04 Å
   Ta: 6 O at 1.86–2.13 Å
   Al: 5 to 6 O at 1.76–2.27 Å
   Si: 4 O at 1.57–1.68 Å
   P: 4 O at 1.49–1.58 Å
   O: 0 to 1 Si at 1.57–1.68 Å, 0 to 1 Ta at 1.86–2.13 Å, 0 to 4 Na at 2.27–3.04 Å, 0 to 1 Al at 1.76–2.27 Å, 0 to 1 P at 1.49–1.58 Å

## Crystal structures of AlTaO4

a) Cmmm, 61.3 Å³ per formula unit, energy above the lowest 58 meV/atom
   Ta: 6 O at 1.96–1.98 Å
   Al: 6 O at 1.93 Å
   O: 2 Al at 1.93 Å, 1 Ta at 1.96 Å
   O: 1 Al at 1.93 Å, 2 Ta at 1.98 Å

b) I4_1md, 61.3 Å³ per formula unit, energy above the lowest 42 meV/atom
   Ta: 6 O at 1.92–2.04 Å
   Al: 6 O at 1.88–1.95 Å
   O: 1 Al at 1.88 Å, 2 Ta at 1.98–2.04 Å
   O: 1 Ta at 1.92 Å, 2 Al at 1.94–1.95 Å

c) Pbcn, 59.5 Å³ per formula unit, energy above the lowest 0 meV/atom
   Ta: 6 O at 1.91–2.08 Å
   Al: 6 O at 1.87–1.91 Å
   O: 2 Al at 1.87–1.91 Å, 1 Ta at 1.91 Å
   O: 1 Al at 1.88 Å, 2 Ta at 2.00–2.08 Å

## Relaxed crystal structure (±0.05 eV per atom)

TaFe2Al
Space group Fm-3m (No. 225), 16 atoms in the conventional cell
Cell: a = 5.897 Å
Ta ×4 at 0.5000 0.5000 0.0000; neighbours 8 Fe at 2.55 Å, 6 Al at 2.95 Å, 12 Ta at 4.17 Å
Al ×4 at 0.5000 0.5000 0.5000; neighbours 8 Fe at 2.55 Å, 6 Ta at 2.95 Å
Fe ×8 at 0.7500 0.2500 0.7500; neighbours 4 Ta at 2.55 Å, 4 Al at 2.55 Å, 6 Fe at 2.95 Å
Volume 51.3 Å³ per formula unit, formation energy -1.60 eV per formula unit

## Crystal structures of CaAlTaO5 (±5 kJ/mol)

1) C2/c, 99.7 Å³ per formula unit, energy above the lowest 0.0 kJ/mol
   Ca: 7 O at 2.30–2.72 Å
   Ta: 6 O at 1.95–1.99 Å
   Al: 4 O at 1.75 Å
   O: 1 to 2 Ta at 1.95–1.99 Å, 1 to 2 Ca at 2.30–2.72 Å, 0 to 1 Al at 1.75 Å
2) P2_1/c, 99.7 Å³ per formula unit, energy above the lowest 0.0 kJ/mol
   Ca: 7 O at 2.30–2.72 Å
   Ta: 6 O at 1.95–2.00 Å
   Al: 4 O at 1.75 Å
   O: 0 to 1 Al at 1.75 Å, 1 to 2 Ta at 1.95–2.00 Å, 1 to 2 Ca at 2.30–2.72 Å

## Relaxed crystal structures (±0.05 eV/atom)

Na2Al2Ta2Si3S3O24
Space group P1 (No. 1), 108 atoms in the conventional cell
Cell: a = 8.482 Å, b = 8.515 Å, c = 22.102 Å, α = 88.99 °, β = 89.97 °, γ = 60.36 °
Na: neighbours 5 to 6 O at 2.22–2.99 Å
Ta: neighbours 6 O at 1.81–2.25 Å
Al: neighbours 4 to 6 O at 1.73–2.09 Å
Si: neighbours 4 O at 1.56–1.69 Å
S: neighbours 4 O at 1.42–1.52 Å
O: neighbours 0 to 1 Si at 1.56–1.69 Å, 0 to 1 Al at 1.73–2.09 Å, 0 to 1 S at 1.42–1.52 Å, 0 to 1 Na at 2.22–2.99 Å, 0 to 1 Ta at 1.81–2.25 Å
Volume 462.4 Å³ per formula unit, formation energy -2.541 eV/atom

---

Ca3Ni3N5
Space group P-1 (No. 2), 22 atoms in the conventional cell
Cell: a = 5.626 Å, b = 6.753 Å, c = 8.263 Å, α = 108.22 °, β = 106.46 °, γ = 94.71 °
Ca ×2 at 0.8103 0.4061 0.6067
Ca ×2 at 0.6699 0.8730 0.8762
Ca ×2 at 0.6539 0.6713 0.1959
Ni ×2 at 0.9043 0.3213 0.9736
Ni ×2 at 0.7001 0.9466 0.5628
Ni ×2 at 0.1155 0.8711 0.7138
N ×2 at 0.9557 0.1046 0.7873
N ×2 at 0.8292 0.6945 0.5079
N ×2 at 0.7505 0.5342 0.8995
N ×2 at 0.3851 0.9480 0.6271
N ×2 at 0.2630 0.7620 0.8919
Volume 140.5 Å³ per formula unit, formation energy -0.220 eV/atom